Relaxed crystal structures (computed, machine-learned potential, ±1.2 kcal/mol per atom)

KSi
Space group I4_1/acd (No. 142), 64 atoms in the conventional cell, origin choice 2
Cell: a = 10.488 Å, c = 17.045 Å
K ×16 at 0.2500 0.8937 0.0000; neighbours 8 Si at 3.46–3.58 Å, 8 K at 3.53–4.54 Å
K ×16 at 0.1211 0.3711 0.6250; neighbours 6 Si at 3.44–3.61 Å, 9 K at 3.53–5.05 Å
Si ×32 at 0.4015 0.8118 0.8252; neighbours 3 Si at 2.42–2.44 Å, 7 K at 3.44–3.61 Å
Volume 58.6 Å³ per formula unit, formation energy -3 kcal/mol

---

GaN2OF5
Space group P1 (No. 1), 36 atoms in the conventional cell
Cell: a = 5.846 Å, b = 9.717 Å, c = 9.919 Å, α = 105.75 °, β = 90.48 °, γ = 91.71 °
Ga ×1 at 0.2718 0.5383 0.6047; neighbours 4 F at 1.71–2.20 Å
Ga ×1 at 0.7045 0.9866 0.9574; neighbours 3 F at 1.72–1.94 Å
Ga ×1 at 0.7902 0.7096 0.5887; neighbours 3 F at 1.71–1.96 Å
Ga ×1 at 0.2671 0.8202 0.9446; neighbours 3 F at 1.74–1.90 Å
N ×1 at 0.9320 0.2815 0.3587; neighbours 1 N at 1.23 Å, 1 F at 1.37 Å
N ×1 at 0.0966 0.2337 0.2873; neighbours 1 N at 1.23 Å, 1 F at 1.39 Å
N ×1 at 0.1540 0.2886 0.8966; neighbours 1 F at 1.32 Å
N ×1 at 0.7608 0.2105 0.6496; neighbours 1 F at 1.32 Å
N ×1 at 0.2167 0.0226 0.5021; neighbours 1 F at 1.32 Å
N ×1 at 0.7068 0.5551 0.0184; neighbours 1 N at 1.23 Å, 1 F at 1.38 Å
N ×1 at 0.7964 0.4962 0.0991; neighbours 1 N at 1.23 Å, 1 F at 1.38 Å
N ×1 at 0.3390 0.7412 0.2779; neighbours 1 F at 1.32 Å
O ×1 at 0.3359 0.7132 0.7463; neighbours 1 F at 1.45 Å
O ×1 at 0.7688 0.9104 0.7641; neighbours 1 F at 1.45 Å
O ×1 at 0.8586 0.6693 0.7563; neighbours 1 F at 1.47 Å
O ×1 at 0.0064 0.9256 0.0167; neighbours 1 F at 1.44 Å
F ×1 at 0.3825 0.0580 0.4274; neighbours 1 N at 1.32 Å
F ×1 at 0.6438 0.4457 0.9021; neighbours 1 N at 1.38 Å
F ×1 at 0.7710 0.1719 0.3321; neighbours 1 N at 1.37 Å
F ×1 at 0.2530 0.3138 0.0213; neighbours 1 N at 1.32 Å
F ×1 at 0.2580 0.3459 0.3173; neighbours 1 N at 1.39 Å
F ×1 at 0.7385 0.1653 0.0425; neighbours 1 Ga at 1.72 Å
F ×1 at 0.5891 0.1719 0.7181; neighbours 1 N at 1.32 Å
F ×1 at 0.2951 0.3661 0.6127; neighbours 1 Ga at 1.71 Å
F ×1 at 0.7712 0.8141 0.4758; neighbours 1 Ga at 1.71 Å
F ×1 at 0.2118 0.6508 0.9661; neighbours 1 Ga at 1.74 Å
F ×1 at 0.3544 0.6014 0.2524; neighbours 1 N at 1.32 Å
F ×1 at 0.8563 0.6067 0.2157; neighbours 1 N at 1.38 Å
F ×1 at 0.5549 0.8566 0.0395; neighbours 2 Ga at 1.88–1.90 Å
F ×1 at 0.0607 0.6065 0.5054; neighbours 2 Ga at 1.82–1.96 Å
F ×1 at 0.3771 0.8053 0.6558; neighbours 1 O at 1.45 Å
F ×1 at 0.0106 0.9479 0.7615; neighbours 1 O at 1.45 Å
F ×1 at 0.3886 0.9814 0.8954; neighbours 2 Ga at 1.88–1.94 Å
F ×1 at 0.9529 0.5258 0.7180; neighbours 1 O at 1.47 Å, 1 Ga at 2.20 Å
F ×1 at 0.5525 0.5696 0.5244; neighbours 2 Ga at 1.88 Å
F ×1 at 0.9725 0.8931 0.1481; neighbours 1 O at 1.44 Å
Volume 135.5 Å³ per formula unit, formation energy -133 kcal/mol

---

HoCd
Space group Pm-3m (No. 221), 2 atoms in the conventional cell
Cell: a = 3.679 Å
Ho ×1 at 0.5000 0.5000 0.5000; neighbours 8 Cd at 3.19 Å, 6 Ho at 3.68 Å
Cd ×1 at 0.0000 0.0000 0.0000; neighbours 8 Ho at 3.19 Å
Volume 49.8 Å³ per formula unit, formation energy -17 kcal/mol
Same arrangement of atoms: SmCu, AgZn, EuTl, PdAl

---

Gd3Mn2C6
Space group P6_3/m (No. 176), 22 atoms in the conventional cell
Cell: a = 8.138 Å, c = 5.003 Å
Gd ×6 at 0.6854 0.0665 0.2500; neighbours 9 C at 2.47–3.35 Å, 5 Mn at 3.08–3.37 Å, 8 Gd at 3.64–3.90 Å
Mn ×2 at 0.0000 0.0000 0.0000; neighbours 6 C at 2.13 Å, 2 Mn at 2.50 Å, 6 Gd at 3.13 Å
Mn ×2 at 0.3333 0.6667 0.2500; neighbours 3 C at 1.83 Å, 9 Gd at 3.08–3.37 Å
C ×6 at 0.7721 0.8076 0.2500; neighbours 1 C at 1.36 Å, 2 Mn at 2.13 Å, 4 Gd at 2.47–2.75 Å
C ×6 at 0.5796 0.7167 0.2500; neighbours 1 C at 1.36 Å, 1 Mn at 1.83 Å, 5 Gd at 2.53–3.35 Å
Volume 143.5 Å³ per formula unit, formation energy -85 kcal/mol

---

MgH2
Space group P4_2/mnm (No. 136), 6 atoms in the conventional cell
Cell: a = 4.457 Å, c = 2.985 Å
Mg ×2 at 0.5000 0.5000 0.5000; neighbours 6 H at 1.92–1.94 Å
H ×4 at 0.3044 0.3044 0.0000; neighbours 3 Mg at 1.92–1.94 Å
Volume 29.6 Å³ per formula unit, formation energy -18 kcal/mol
Same arrangement of atoms: FeF2, MnO2, PbBr2, PuO2

---

Hg3Se2I2
Space group C2/m (No. 12), 56 atoms in the conventional cell
Cell: a = 19.073 Å, b = 9.513 Å, c = 10.925 Å, β = 115.98 °
Hg ×8 at 0.5747 0.7595 0.2996; neighbours 2 Se at 2.53 Å, 2 I at 3.06–3.14 Å
Hg ×4 at 0.9204 0.0000 0.2666; neighbours 2 Se at 2.51 Å, 3 I at 3.09–3.62 Å
Hg ×8 at 0.6253 0.2363 0.0034; neighbours 2 Se at 2.51 Å, 4 I at 3.27–3.45 Å
Hg ×4 at 0.7197 0.5000 0.2789; neighbours 2 Se at 2.53 Å, 3 I at 2.99–3.54 Å
Se ×8 at 0.8047 0.2624 0.7415; neighbours 3 Hg at 2.51–2.53 Å
Se ×8 at 0.9322 0.7382 0.2519; neighbours 3 Hg at 2.51–2.53 Å
I ×4 at 0.8733 0.0000 0.5032; neighbours 5 Hg at 3.09–3.62 Å
I ×4 at 0.8840 0.5000 0.4948; neighbours 3 Hg at 2.99–3.06 Å
I ×4 at 0.7509 0.0000 0.9972; neighbours 6 Hg at 3.28–3.45 Å
I ×2 at 0.0000 0.5000 0.0000; neighbours 4 Hg at 3.27 Å
I ×2 at 0.0000 0.0000 0.0000; neighbours 4 Hg at 3.45 Å
Volume 222.7 Å³ per formula unit, formation energy -54 kcal/mol

---

Rb2KBiF6
Space group Fm-3m (No. 225), 40 atoms in the conventional cell
Cell: a = 9.422 Å
K ×4 at 0.0000 0.0000 0.0000; neighbours 6 F at 2.48 Å
Rb ×8 at 0.7500 0.2500 0.7500; neighbours 12 F at 3.33 Å
Bi ×4 at 0.0000 0.0000 0.5000; neighbours 6 F at 2.23 Å
F ×24 at 0.2634 0.5000 0.5000; neighbours 1 Bi at 2.23 Å, 1 K at 2.48 Å, 4 Rb at 3.33 Å
Volume 209.1 Å³ per formula unit, formation energy -622 kcal/mol
Same arrangement of atoms: Rb2NaYF6, Eu2InNbO6, Cs2CuInBr6, Ba2PuTaO6

---

Ti2Co3Ge
Space group P3m1 (No. 156), 6 atoms in the conventional cell
Cell: a = 4.913 Å, c = 3.962 Å
Ti ×1 at 0.6667 0.3333 0.9388; neighbours 6 Co at 2.69 Å, 3 Ge at 2.97 Å, 5 Ti at 2.98–3.96 Å
Ti ×1 at 0.3333 0.6667 0.1665; neighbours 6 Co at 2.43–2.47 Å, 3 Ge at 2.84 Å, 5 Ti at 2.98–3.96 Å
Co ×3 at 0.1641 0.3283 0.6607; neighbours 2 Ge at 2.42 Å, 4 Co at 2.42–2.49 Å, 4 Ti at 2.43–2.69 Å
Ge ×1 at 0.0000 0.0000 0.1626; neighbours 6 Co at 2.42 Å, 6 Ti at 2.84–2.97 Å
Volume 82.8 Å³ per formula unit, formation energy -34 kcal/mol